Crystal structures (computed, from a machine-learned potential, ±3 kJ/mol per atom)

### CsAlSiO4
Space group Pnma (No. 62), 28 atoms in the conventional cell
Cell: a = 8.723 Å, b = 5.432 Å, c = 9.478 Å
Cs ×4 at 0.4999 0.2500 0.7960; neighbours 15 O at 3.15–3.86 Å
Al ×4 at 0.3133 0.2500 0.4169; neighbours 4 O at 1.72–1.74 Å
Si ×4 at 0.8058 0.7500 0.9174; neighbours 4 O at 1.60–1.62 Å
O ×4 at 0.2537 0.2500 0.2432; neighbours 1 Si at 1.61 Å, 1 Al at 1.73 Å, 4 Cs at 3.48–3.54 Å
O ×8 at 0.7604 0.0084 0.4975; neighbours 1 Si at 1.62 Å, 1 Al at 1.74 Å, 4 Cs at 3.15–3.86 Å
O ×4 at 0.4895 0.7500 0.5809; neighbours 1 Si at 1.60 Å, 1 Al at 1.72 Å, 3 Cs at 3.40–3.57 Å
Volume 112.3 Å³ per formula unit, formation energy -2154 kJ/mol

### Cs2Al2Si3O10
Space group Fdd2 (No. 43), 136 atoms in the conventional cell
Cell: a = 17.680 Å, b = 18.881 Å, c = 6.530 Å
Cs ×16 at 0.7050 0.4423 0.8722; neighbours 12 O at 3.07–3.81 Å
Al ×16 at 0.7062 0.3397 0.3665; neighbours 4 O at 1.73–1.75 Å
Si ×8 at 0.7500 0.2500 0.7499; neighbours 4 O at 1.60–1.63 Å
Si ×16 at 0.5977 0.4621 0.3752; neighbours 4 O at 1.60–1.65 Å
O ×16 at 0.7034 0.3063 0.6156; neighbours 1 Si at 1.60 Å, 1 Al at 1.75 Å, 2 Cs at 3.07–3.53 Å
O ×16 at 0.6820 0.4295 0.3597; neighbours 1 Si at 1.62 Å, 1 Al at 1.75 Å, 3 Cs at 3.14–3.38 Å
O ×16 at 0.6468 0.2934 0.1990; neighbours 1 Si at 1.61 Å, 1 Al at 1.75 Å, 3 Cs at 3.44–3.81 Å
O ×16 at 0.5488 0.4149 0.5301; neighbours 1 Si at 1.60 Å, 1 Al at 1.73 Å, 2 Cs at 3.59–3.73 Å
O ×16 at 0.5597 0.4574 0.1455; neighbours 2 Si at 1.63 Å, 2 Cs at 3.14–3.38 Å
Volume 272.5 Å³ per formula unit, formation energy -5231 kJ/mol